Relaxed crystal structures (computed, ±1.2 kcal/mol per atom)

Ni3Cu
Space group I4/mmm (No. 139), 8 atoms in the conventional cell
Cell: a = 3.517 Å, c = 7.022 Å
Cu ×2 at 0.0000 0.0000 0.0000; neighbours 12 Ni at 2.48 Å
Ni ×4 at 0.5000 0.0000 0.7500; neighbours 4 Cu at 2.48 Å, 8 Ni at 2.48 Å
Ni ×2 at 0.0000 0.0000 0.5000; neighbours 8 Ni at 2.48 Å, 4 Cu at 2.49 Å
Volume 43.4 Å³ per formula unit, formation energy 3 kcal/mol
Same arrangement of atoms: MoRe3, NaCa3, Rh3Ga, Mg3In

NiCu
Space group Cmmm (No. 65), 4 atoms in the conventional cell
Cell: a = 2.614 Å, b = 4.114 Å, c = 4.135 Å
Cu ×2 at 0.5000 0.0000 0.0000; neighbours 6 Cu at 2.44–2.61 Å, 8 Ni at 2.45–2.92 Å
Ni ×2 at 0.5000 0.5000 0.5000; neighbours 6 Ni at 2.44–2.61 Å, 8 Cu at 2.45–2.92 Å
Volume 22.2 Å³ per formula unit, formation energy 3 kcal/mol

Cu2NiO4
Space group I4_1/a (No. 88), 28 atoms in the conventional cell, origin choice 2
Cell: a = 5.271 Å, c = 9.573 Å
Cu ×8 at 0.2500 0.2500 0.7500; neighbours 4 O at 1.83 Å
Ni ×4 at 0.5000 0.7500 0.6250; neighbours 4 O at 2.05 Å
O ×16 at 0.6728 0.9497 0.8361; neighbours 2 Cu at 1.83 Å, 1 Ni at 2.05 Å
Volume 66.5 Å³ per formula unit, formation energy −109 kcal/mol
Same arrangement of atoms: ZnCu2O4

CuNiO2
Space group C2/m (No. 12), 8 atoms in the conventional cell
Cell: a = 5.421 Å, b = 2.822 Å, c = 5.624 Å, β = 118.55 °
Cu ×2 at 0.0000 0.0000 0.5000; neighbours 4 O at 1.96 Å
Ni ×2 at 0.0000 0.0000 0.0000; neighbours 6 O at 2.06–2.08 Å
O ×4 at 0.0705 0.5000 0.7667; neighbours 2 Cu at 1.96 Å, 3 Ni at 2.06–2.08 Å
Volume 37.8 Å³ per formula unit, formation energy −94 kcal/mol

CuNi2O4
Space group Imma (No. 74), 28 atoms in the conventional cell
Cell: a = 5.672 Å, b = 5.696 Å, c = 8.277 Å
Cu ×4 at 0.0000 0.2500 0.8697; neighbours 4 O at 1.93 Å
Ni ×4 at 0.0000 0.0000 0.5000; neighbours 6 O at 1.91 Å
Ni ×4 at 0.2500 0.7500 0.7500; neighbours 6 O at 1.92–2.02 Å
O ×8 at 0.7753 0.2500 0.4929; neighbours 3 Ni at 1.91–2.02 Å, 1 Cu at 1.93 Å
O ×8 at 0.0000 0.5238 0.7301; neighbours 3 Ni at 1.91 Å, 1 Cu at 1.94 Å
Volume 66.9 Å³ per formula unit, formation energy −157 kcal/mol

CuNi3O4
Space group Cmmm (No. 65), 16 atoms in the conventional cell
Cell: a = 5.806 Å, b = 8.714 Å, c = 2.891 Å
Cu ×2 at 0.0000 0.0000 0.5000; neighbours 6 O at 2.00–2.35 Å
Ni ×2 at 0.5000 0.0000 0.5000; neighbours 6 O at 2.00–2.10 Å
Ni ×4 at 0.7500 0.7500 0.0000; neighbours 6 O at 2.06–2.18 Å
O ×4 at 0.0000 0.7301 0.5000; neighbours 5 Ni at 2.00–2.06 Å, 1 Cu at 2.35 Å
O ×4 at 0.7631 0.0000 0.0000; neighbours 2 Cu at 2.00 Å, 4 Ni at 2.10–2.18 Å
Volume 73.1 Å³ per formula unit, formation energy −203 kcal/mol